Crystal structures (computed, machine-learned potential, ±5 kJ/mol per atom)

### CuTe2O7
Space group P2/c (No. 13), 60 atoms in the conventional cell
Cell: a = 8.278 Å, b = 9.129 Å, c = 11.811 Å, β = 104.16 °
Cu ×4 at 0.3000 0.9844 0.9526; neighbours 5 O at 1.91–2.13 Å
Cu ×2 at 0.0000 0.5040 0.7500; neighbours 4 O at 1.88–1.99 Å
Te ×4 at 0.7230 0.7219 0.7829; neighbours 5 O at 1.79–2.07 Å
Te ×4 at 0.5856 0.2703 0.8781; neighbours 5 O at 1.76–2.00 Å
Te ×4 at 0.0321 0.7654 0.4779; neighbours 5 O at 1.78–2.01 Å
O ×4 at 0.7251 0.2573 0.4431; neighbours 2 Te at 1.90–2.01 Å
O ×4 at 0.3596 0.2613 0.7692; neighbours 2 Te at 1.90–2.00 Å
O ×2 at 0.5000 0.3416 0.2500; neighbours 2 Te at 1.88 Å
O ×4 at 0.9134 0.0750 0.5976; neighbours 1 Te at 1.82 Å, 1 Cu at 1.91 Å
O ×4 at 0.3817 0.5562 0.0551; neighbours 1 Te at 1.76 Å
O ×4 at 0.6984 0.1042 0.2106; neighbours 1 Te at 1.79 Å, 1 Cu at 2.09 Å
O ×4 at 0.8012 0.8299 0.4488; neighbours 2 Te at 1.95–2.00 Å, 1 Cu at 2.13 Å
O ×4 at 0.9728 0.2531 0.3633; neighbours 2 Te at 1.89–2.07 Å
O ×4 at 0.9952 0.5976 0.3985; neighbours 1 Te at 1.78 Å, 1 Cu at 1.99 Å
O ×4 at 0.4897 0.1168 0.5460; neighbours 1 Te at 1.85 Å, 2 Cu at 1.92–2.12 Å
O ×4 at 0.2277 0.5540 0.7836; neighbours 1 Te at 1.81 Å, 1 Cu at 1.88 Å
Volume 144.2 Å³ per formula unit, formation energy -738 kJ/mol

---

### BC3
Space group I-43m (No. 217), 64 atoms in the conventional cell
Cell: a = 7.310 Å
B ×8 at 0.3992 0.6008 0.6008; neighbours 3 C at 1.60 Å
B ×8 at 0.2605 0.2605 0.7395; neighbours 3 C at 1.58 Å
C ×12 at 0.0000 0.0000 0.7327; neighbours 2 C at 1.54 Å, 2 B at 1.60 Å
C ×24 at 0.1245 0.1245 0.3825; neighbours 3 C at 1.54 Å, 1 B at 1.58 Å
C ×12 at 0.2500 0.5000 0.0000; neighbours 4 C at 1.55 Å
Volume 24.4 Å³ per formula unit, formation energy 74 kJ/mol

---

### LiRh2Sn
Space group Fm-3m (No. 225), 16 atoms in the conventional cell
Cell: a = 6.102 Å
Li ×4 at 0.5000 0.0000 0.0000; neighbours 8 Rh at 2.64 Å, 6 Sn at 3.05 Å
Sn ×4 at 0.5000 0.5000 0.0000; neighbours 8 Rh at 2.64 Å, 6 Li at 3.05 Å
Rh ×8 at 0.2500 0.2500 0.2500; neighbours 4 Sn at 2.64 Å, 4 Li at 2.64 Å, 6 Rh at 3.05 Å
Volume 56.8 Å³ per formula unit, formation energy -225 kJ/mol
Same arrangement of atoms: TiCu2Zn, Nb2CrOs, Ti2TcGa, Ta2CrOs